# RbMg14C polymorphs (calculated, machine-learned potential, ±2 kcal/mol)

a) P1, 384.0 Å³ per formula unit, relative energy 1.7 kcal/mol; a = 6.279 Å, b = 6.399 Å, c = 9.617 Å, α = 85.8 °, β = 86.0 °, γ = 87.0 °
   Rb: 16 Mg at 3.43–4.31 Å
   Mg: 8 to 11 Mg at 2.93–3.52 Å, 0 to 2 Rb at 3.43–4.31 Å, 0 to 1 C at 2.20–2.24 Å
   C: 6 Mg at 2.20–2.24 Å

b) P1, 379.2 Å³ per formula unit, relative energy 0.0 kcal/mol; a = 6.093 Å, b = 6.098 Å, c = 11.697 Å, α = 79.8 °, β = 87.6 °, γ = 62.6 °
   Rb: 14 Mg at 3.44–4.08 Å, 2 C at 3.53–3.55 Å
   Mg: 6 to 12 Mg at 2.98–3.46 Å, 0 to 1 C at 2.12–2.20 Å, 0 to 3 Rb at 3.44–4.08 Å
   C: 5 Mg at 2.12–2.20 Å, 2 Rb at 3.53–3.55 Å